Relaxed crystal structures (computed, ±5 kJ/mol per atom)

Hg5U2As2O18
Space group P-1 (No. 2), 27 atoms in the conventional cell
Cell: a = 6.640 Å, b = 6.872 Å, c = 9.595 Å, α = 109.26 °, β = 104.65 °, γ = 93.76 °
U ×2 at 0.9925 0.3700 0.7913
Hg ×1 at 0.5000 0.0000 0.5000
Hg ×2 at 0.7531 0.0754 0.9762
Hg ×2 at 0.4412 0.6086 0.6896
As ×2 at 0.0617 0.2245 0.3944
O ×2 at 0.9374 0.2043 0.5224
O ×2 at 0.0779 0.9961 0.2665
O ×2 at 0.9284 0.3639 0.2987
O ×2 at 0.3181 0.3432 0.4810
O ×2 at 0.3872 0.9343 0.6608
O ×2 at 0.5580 0.8107 0.9288
O ×2 at 0.9631 0.3196 0.0096
O ×2 at 0.2720 0.3703 0.8321
O ×2 at 0.7084 0.3754 0.7364
Volume 394.5 Å³ per formula unit, formation energy -3476 kJ/mol

LiPb2Al2H4O4F6
Space group P-1 (No. 2), 19 atoms in the conventional cell
Cell: a = 4.902 Å, b = 7.215 Å, c = 7.309 Å, α = 114.37 °, β = 97.44 °, γ = 97.13 °
Li ×1 at 0.5000 0.0000 0.5000
Al ×2 at 0.8491 0.3075 0.8317
H ×2 at 0.3182 0.4995 0.8394
H ×2 at 0.2587 0.1487 0.8769
Pb ×2 at 0.1090 0.2412 0.2643
O ×2 at 0.1444 0.5288 0.8869
O ×2 at 0.0733 0.1455 0.9126
F ×2 at 0.5517 0.1121 0.7922
F ×2 at 0.6067 0.4468 0.7558
F ×2 at 0.8612 0.1665 0.5696
Volume 228.9 Å³ per formula unit, formation energy -4231 kJ/mol

HoAu
Space group Pm-3m (No. 221), 2 atoms in the conventional cell
Cell: a = 3.530 Å
Ho ×1 at 0.5000 0.5000 0.5000
Au ×1 at 0.0000 0.0000 0.0000
Volume 44.0 Å³ per formula unit, formation energy -164 kJ/mol
Same arrangement of atoms: MgAl, NdAs, UTe, PrHg

LiMn3Fe2O8
Space group Cm (No. 8), 28 atoms in the conventional cell
Cell: a = 10.520 Å, b = 5.718 Å, c = 5.765 Å, β = 122.80 °
Li ×2 at 0.6258 0.5000 0.8796
Mn ×2 at 0.9970 0.5000 0.9919
Mn ×4 at 0.7527 0.7444 0.5010
Fe ×2 at 0.9995 0.5000 0.5104
Fe ×2 at 0.8739 0.0000 0.1179
O ×4 at 0.9957 0.2716 0.7553
O ×2 at 0.7501 0.5000 0.7179
O ×2 at 0.7673 0.5000 0.2910
O ×2 at 0.7379 0.0000 0.7189
O ×4 at 0.9996 0.2661 0.2435
O ×2 at 0.7526 0.0000 0.2730
Volume 145.7 Å³ per formula unit, formation energy -2640 kJ/mol

Hf4RhNi
Space group F-43m (No. 216), 96 atoms in the conventional cell
Cell: a = 12.118 Å
Hf ×16 at 0.3642 0.6358 0.6358
Hf ×24 at 0.7500 0.7500 0.5644
Hf ×24 at 0.5000 0.5000 0.1911
Ni ×16 at 0.6489 0.3511 0.8511
Rh ×16 at 0.5863 0.9137 0.9137
Volume 111.2 Å³ per formula unit, formation energy -274 kJ/mol
Same arrangement of atoms: Ho4IrIn, La4IrCd, Nd4IrCd, Tm4IrCd

Hf9Re4Ge
Space group P6_3/mmc (No. 194), 28 atoms in the conventional cell
Cell: a = 8.555 Å, c = 8.624 Å
Hf ×12 at 0.1942 0.8058 0.4527
Hf ×6 at 0.5409 0.4591 0.2500
Re ×6 at 0.8912 0.1088 0.2500
Re ×2 at 0.0000 0.0000 0.5000
Ge ×2 at 0.3333 0.6667 0.2500
Volume 273.3 Å³ per formula unit, formation energy -530 kJ/mol
Same arrangement of atoms: Hf9Mo4P, Hf9Re4P, Zr9Mo4B, Hf9Re4Co